Crystal structure (calculated, machine-learned potential, ±0.03 eV per atom)

CsClO4
Space group F-43m (No. 216), 24 atoms in the conventional cell
Cell: a = 7.768 Å
Cs ×4 at 0.5000 0.5000 0.0000; neighbours 12 O at 3.27 Å, 6 Cl at 3.88 Å
Cl ×4 at 0.5000 0.0000 0.0000; neighbours 4 O at 1.44 Å, 6 Cs at 3.88 Å
O ×16 at 0.3928 0.3928 0.3928; neighbours 1 Cl at 1.44 Å, 3 Cs at 3.27 Å
Volume 117.2 Å³ per formula unit, formation energy −4.65 eV per formula unit